Crystal structures (calculated, machine-learned potential, ±5 kJ/mol per atom)

NbTeCl9
Space group C2/c (No. 15), 88 atoms in the conventional cell
Cell: a = 21.383 Å, b = 6.154 Å, c = 18.972 Å, β = 105.72 °
Nb ×8 at 0.1493 0.7138 0.8776; neighbours 6 Cl at 2.27–2.48 Å
Te ×8 at 0.0796 0.8078 0.6581; neighbours 5 Cl at 2.29–2.87 Å
Cl ×8 at 0.0861 0.9961 0.7981; neighbours 1 Nb at 2.45 Å, 1 Te at 2.87 Å
Cl ×8 at 0.4545 0.9597 0.1394; neighbours 1 Nb at 2.41 Å
Cl ×8 at 0.2994 0.0803 0.0603; neighbours 1 Nb at 2.27 Å
Cl ×8 at 0.1783 0.9740 0.6724; neighbours 1 Te at 2.29 Å
Cl ×8 at 0.0890 0.6064 0.5579; neighbours 1 Te at 2.32 Å
Cl ×8 at 0.3614 0.6097 0.0213; neighbours 1 Nb at 2.27 Å
Cl ×8 at 0.0231 0.0933 0.5905; neighbours 1 Te at 2.31 Å
Cl ×8 at 0.3476 0.9828 0.2358; neighbours 1 Nb at 2.48 Å, 1 Te at 2.82 Å
Cl ×8 at 0.2594 0.6025 0.1279; neighbours 1 Nb at 2.28 Å
Volume 300.4 Å³ per formula unit, formation energy -1138 kJ/mol

---

TmH3O3
Space group P2_1/c (No. 14), 56 atoms in the conventional cell
Cell: a = 10.161 Å, b = 5.839 Å, c = 13.877 Å, β = 130.44 °
Tm ×4 at 0.8438 0.4069 0.8427; neighbours 6 O at 2.15–2.28 Å
Tm ×4 at 0.3390 0.4145 0.8413; neighbours 6 O at 2.19–2.28 Å
H ×4 at 0.2858 0.6339 0.9950; neighbours 1 O at 0.97 Å
H ×4 at 0.0401 0.7996 0.9255; neighbours 1 O at 0.97 Å
H ×4 at 0.7313 0.8198 0.8819; neighbours 1 O at 0.96 Å
H ×4 at 0.2898 0.9646 0.9023; neighbours 1 O at 0.97 Å
H ×4 at 0.4909 0.7014 0.7747; neighbours 1 O at 0.97 Å
H ×4 at 0.0205 0.0821 0.8086; neighbours 1 O at 0.97 Å
O ×4 at 0.6189 0.3749 0.0054; neighbours 1 H at 0.97 Å, 2 Tm at 2.22–2.25 Å
O ×4 at 0.0730 0.6498 0.9654; neighbours 1 H at 0.97 Å, 2 Tm at 2.24–2.28 Å
O ×4 at 0.6931 0.7177 0.8138; neighbours 1 H at 0.96 Å, 2 Tm at 2.24–2.27 Å
O ×4 at 0.2272 0.0757 0.8342; neighbours 1 H at 0.97 Å, 2 Tm at 2.25–2.28 Å
O ×4 at 0.3851 0.6972 0.7625; neighbours 1 H at 0.97 Å, 2 Tm at 2.15–2.19 Å
O ×4 at 0.9240 0.0814 0.8079; neighbours 1 H at 0.97 Å, 2 Tm at 2.24–2.28 Å
Volume 78.3 Å³ per formula unit, formation energy -1431 kJ/mol

---

CsCaH2P3O10
Space group P2_1/c (No. 14), 68 atoms in the conventional cell
Cell: a = 9.033 Å, b = 12.244 Å, c = 9.771 Å, β = 116.59 °
Cs ×4 at 0.5620 0.7031 0.0437; neighbours 11 O at 3.03–4.04 Å
Ca ×4 at 0.0882 0.8960 0.2730; neighbours 6 O at 2.25–2.42 Å
P ×4 at 0.5978 0.0215 0.8407; neighbours 4 O at 1.48–1.61 Å
P ×4 at 0.1836 0.8857 0.8641; neighbours 4 O at 1.48–1.61 Å
P ×4 at 0.2368 0.4840 0.1417; neighbours 4 O at 1.48–1.60 Å
H ×4 at 0.0742 0.2666 0.0008; neighbours 1 O at 0.97 Å
H ×4 at 0.1817 0.1624 0.0316; neighbours 1 O at 0.97 Å
O ×4 at 0.3904 0.0992 0.1582; neighbours 1 P at 1.48 Å, 2 Cs at 3.03–3.27 Å
O ×4 at 0.3167 0.9126 0.2300; neighbours 1 P at 1.48 Å, 1 Ca at 2.29 Å, 1 Cs at 3.20 Å
O ×4 at 0.3541 0.9346 0.9906; neighbours 2 P at 1.60 Å, 1 Cs at 3.31 Å
O ×4 at 0.1853 0.7337 0.3867; neighbours 1 P at 1.48 Å, 1 Ca at 2.25 Å, 1 Cs at 3.14 Å
O ×4 at 0.9574 0.4513 0.6439; neighbours 1 P at 1.48 Å, 1 Ca at 2.27 Å
O ×4 at 0.7870 0.0948 0.2844; neighbours 2 P at 1.60 Å
O ×4 at 0.7445 0.0132 0.4970; neighbours 1 P at 1.48 Å, 1 Ca at 2.35 Å, 2 Cs at 3.26–3.50 Å
O ×4 at 0.8888 0.5984 0.8681; neighbours 1 P at 1.49 Å, 1 Ca at 2.37 Å, 1 Cs at 4.04 Å
O ×4 at 0.4092 0.4370 0.2678; neighbours 2 P at 1.60 Å, 2 Cs at 3.35–3.60 Å
O ×4 at 0.0991 0.2937 0.4500; neighbours 2 H at 0.97 Å, 1 Ca at 2.42 Å, 1 Cs at 3.23 Å
Volume 241.6 Å³ per formula unit, formation energy -4060 kJ/mol

---

Ni3OF5
Space group Amm2 (No. 38), 36 atoms in the conventional cell
Cell: a = 9.145 Å, b = 6.599 Å, c = 6.459 Å
Ni ×4 at 0.1716 0.0000 0.0074; neighbours 1 O at 1.91 Å, 5 F at 2.00–2.02 Å
Ni ×2 at 0.5000 0.0000 0.0110; neighbours 2 O at 1.93 Å, 4 F at 2.00–2.05 Å
Ni ×4 at 0.6671 0.0000 0.4866; neighbours 1 O at 1.88 Å, 5 F at 2.00 Å
Ni ×2 at 0.0000 0.0000 0.5059; neighbours 6 F at 1.97–2.00 Å
O ×4 at 0.6665 0.0000 0.1950; neighbours 3 Ni at 1.88–1.93 Å
F ×2 at 0.0000 0.0000 0.2005; neighbours 3 Ni at 1.97–2.00 Å
F ×8 at 0.8337 0.8032 0.5016; neighbours 3 Ni at 2.00 Å
F ×4 at 0.5000 0.8031 0.4966; neighbours 3 Ni at 2.00 Å
F ×2 at 0.0000 0.0000 0.8115; neighbours 3 Ni at 1.97–2.02 Å
F ×4 at 0.6655 0.0000 0.7966; neighbours 3 Ni at 2.00–2.05 Å
Volume 97.5 Å³ per formula unit, formation energy -1687 kJ/mol

* * *

Crystal structure (±3 kJ/mol per atom)

Cu3HoFe4O12
Space group R-3 (No. 148), 60 atoms in the conventional cell
Cell: a = 10.318 Å, c = 6.269 Å
Ho ×3 at 0.3333 0.6667 0.6667; neighbours 12 O at 2.52 Å
Fe ×3 at 0.6667 0.3333 0.8333; neighbours 6 O at 1.87 Å
Fe ×9 at 0.5000 0.5000 0.5000; neighbours 6 O at 1.93–2.01 Å
Cu ×9 at 0.1667 0.8333 0.3333; neighbours 4 O at 1.92 Å
O ×18 at 0.3446 0.5269 0.3437; neighbours 2 Fe at 1.87–2.01 Å, 1 Cu at 1.92 Å, 1 Ho at 2.52 Å
O ×18 at 0.4509 0.0752 0.2488; neighbours 1 Cu at 1.92 Å, 2 Fe at 1.93 Å, 1 Ho at 2.53 Å
Volume 192.7 Å³ per formula unit, formation energy -3055 kJ/mol
Same arrangement of atoms: Cu3ErFe4O12, Cu3TbFe4O12, CaCo3V4O12, Cu3LuFe4O12